Crystal structures (calculated, ±0.03 eV per atom)

### Na3HfF7
Space group Cm (No. 8), 22 atoms in the conventional cell
Cell: a = 7.547 Å, b = 7.720 Å, c = 6.187 Å, β = 124.25 °
Na ×4 at 0.9937 0.7687 0.4896
Na ×2 at 0.0185 0.5000 0.0543
Hf ×2 at 0.5462 0.5000 0.0265
F ×2 at 0.3541 0.5000 0.1622
F ×4 at 0.1246 0.7698 0.2266
F ×4 at 0.8432 0.8263 0.7479
F ×2 at 0.8762 0.5000 0.2903
F ×2 at 0.6568 0.5000 0.7884
Volume 149.0 Å³ per formula unit, formation energy -38.75 eV per formula unit

### Na3HfF8
Space group P1 (No. 1), 12 atoms in the conventional cell
Cell: a = 5.439 Å, b = 5.461 Å, c = 6.449 Å, α = 114.24 °, β = 112.59 °, γ = 91.56 °
Na ×1 at 0.5272 0.4752 0.0596
Na ×1 at 0.2166 0.7123 0.4791
Na ×1 at 0.7853 0.1973 0.4805
Hf ×1 at 0.0665 0.9913 0.0383
F ×1 at 0.9053 0.3040 0.2141
F ×1 at 0.8917 0.8236 0.1953
F ×1 at 0.3915 0.3210 0.2826
F ×1 at 0.3690 0.8388 0.2155
F ×1 at 0.5505 0.1873 0.7050
F ×1 at 0.6452 0.8860 0.7779
F ×1 at 0.1065 0.1286 0.8031
F ×1 at 0.0446 0.6345 0.7490
Volume 157.3 Å³ per formula unit, formation energy -38.06 eV per formula unit